Relaxed crystal structures (calculated, machine-learned potential, ±0.05 eV/atom)

Mn2TiO4
Space group P4_322 (No. 95), 28 atoms in the conventional cell
Cell: a = 6.149 Å, c = 8.544 Å
Ti ×4 at 0.5000 0.2444 0.0000; neighbours 6 O at 1.90–2.05 Å
Mn ×4 at 0.0000 0.2530 0.0000; neighbours 6 O at 2.14–2.19 Å
Mn ×4 at 0.2521 0.2521 0.6250; neighbours 4 O at 2.05 Å
O ×8 at 0.2717 0.0358 0.9958; neighbours 1 Ti at 1.90 Å, 3 Mn at 2.05–2.19 Å
O ×8 at 0.2703 0.4838 0.0209; neighbours 2 Ti at 1.97–2.05 Å, 2 Mn at 2.05–2.19 Å
Volume 80.8 Å³ per formula unit, formation energy -2.627 eV/atom

Ag2VPO6
Space group C2/m (No. 12), 40 atoms in the conventional cell
Cell: a = 12.309 Å, b = 6.262 Å, c = 6.271 Å, β = 90.83 °
V ×4 at 0.3826 0.0000 0.9143; neighbours 6 O at 1.62–2.29 Å
Ag ×8 at 0.3821 0.2592 0.3809; neighbours 5 O at 2.23–2.72 Å
P ×4 at 0.1522 0.0000 0.1479; neighbours 4 O at 1.52–1.55 Å
O ×4 at 0.4959 0.0000 0.2073; neighbours 2 V at 1.69–2.29 Å, 2 Ag at 2.41 Å
O ×4 at 0.4059 0.5000 0.6392; neighbours 1 P at 1.52 Å, 2 Ag at 2.23 Å
O ×8 at 0.3807 0.3027 0.9840; neighbours 1 P at 1.54 Å, 1 V at 1.95 Å, 1 Ag at 2.50 Å
O ×4 at 0.2045 0.5000 0.2821; neighbours 1 V at 1.62 Å, 2 Ag at 2.72 Å
O ×4 at 0.2230 0.5000 0.8188; neighbours 1 P at 1.55 Å, 1 V at 2.13 Å, 2 Ag at 2.41 Å
Volume 120.8 Å³ per formula unit, formation energy -1.831 eV/atom

BeCo
Space group Pm-3m (No. 221), 2 atoms in the conventional cell
Cell: a = 2.594 Å
Be ×1 at 0.0000 0.0000 0.0000; neighbours 8 Co at 2.25 Å
Co ×1 at 0.5000 0.5000 0.5000; neighbours 8 Be at 2.25 Å, 6 Co at 2.59 Å
Volume 17.5 Å³ per formula unit, formation energy -0.265 eV/atom